## Relaxed crystal structure (computed, from a machine-learned potential, ±0.7 kcal/mol per atom)

NaZnY3S6O24
Space group P3 (No. 143), 105 atoms in the conventional cell
Cell: a = 8.861 Å, c = 23.399 Å
Na ×1; neighbours 6 O at 2.41–2.53 Å
Na ×1; neighbours 6 O at 2.39–2.48 Å
Na ×1; neighbours 6 O at 2.54–2.56 Å
Y ×1; neighbours 6 O at 2.21 Å
Y ×1; neighbours 6 O at 2.20–2.25 Å
Y ×1; neighbours 6 O at 2.21–2.26 Å
Y ×1; neighbours 6 O at 2.19–2.27 Å
Y ×1; neighbours 6 O at 2.21–2.27 Å
Y ×1; neighbours 6 O at 2.21 Å
Y ×1; neighbours 6 O at 2.21–2.23 Å
Y ×1; neighbours 6 O at 2.21–2.23 Å
Y ×1; neighbours 6 O at 2.23 Å
Zn ×1; neighbours 6 O at 2.07–2.10 Å
Zn ×1; neighbours 6 O at 2.05–2.12 Å
Zn ×1; neighbours 6 O at 2.06–2.12 Å
S ×3; neighbours 4 O at 1.45–1.48 Å
S ×3; neighbours 4 O at 1.45–1.48 Å
S ×3; neighbours 4 O at 1.46 Å
S ×3; neighbours 4 O at 1.45–1.48 Å
S ×3; neighbours 4 O at 1.46 Å
S ×3; neighbours 4 O at 1.44–1.49 Å
O ×3; neighbours 1 S at 1.45 Å, 1 Zn at 2.10 Å
O ×3; neighbours 1 S at 1.45 Å, 1 Zn at 2.05 Å
O ×3; neighbours 1 S at 1.47 Å, 1 Y at 2.21 Å
O ×3; neighbours 1 S at 1.47 Å, 1 Y at 2.20 Å
O ×3; neighbours 1 S at 1.47 Å, 1 Y at 2.21 Å
O ×3; neighbours 1 S at 1.47 Å, 1 Y at 2.19 Å
O ×3; neighbours 1 S at 1.45 Å, 1 Zn at 2.06 Å
O ×3; neighbours 1 S at 1.47 Å, 1 Y at 2.21 Å
O ×3; neighbours 1 S at 1.47 Å, 1 Y at 2.21 Å
O ×3; neighbours 1 S at 1.47 Å, 1 Y at 2.23 Å
O ×3; neighbours 1 S at 1.47 Å, 1 Y at 2.23 Å
O ×3; neighbours 1 S at 1.47 Å, 1 Y at 2.23 Å
O ×3; neighbours 1 S at 1.44 Å, 1 Zn at 2.07 Å
O ×3; neighbours 1 S at 1.46 Å, 1 Zn at 2.12 Å, 1 Na at 2.41 Å
O ×3; neighbours 1 S at 1.46 Å, 1 Y at 2.21 Å
O ×3; neighbours 1 S at 1.48 Å, 1 Y at 2.25 Å, 1 Na at 2.53 Å
O ×3; neighbours 1 S at 1.48 Å, 1 Y at 2.26 Å, 1 Na at 2.48 Å
O ×3; neighbours 1 S at 1.48 Å, 1 Y at 2.27 Å, 1 Na at 2.54 Å
O ×3; neighbours 1 S at 1.46 Å, 1 Zn at 2.12 Å, 1 Na at 2.39 Å
O ×3; neighbours 1 S at 1.49 Å, 1 Y at 2.27 Å, 1 Na at 2.56 Å
O ×3; neighbours 1 S at 1.46 Å, 1 Y at 2.22 Å
O ×3; neighbours 1 S at 1.46 Å, 1 Y at 2.21 Å
O ×3; neighbours 1 S at 1.47 Å, 1 Y at 2.21 Å
O ×3; neighbours 1 S at 1.47 Å, 1 Y at 2.23 Å
Volume 530.4 Å³ per formula unit, formation energy -1832 kcal/mol
Same arrangement of atoms: NaMgIn3S6O24, NaCaY3S6O24